## Polymorphs of Mg (computed, machine-learned potential, ±0.15 kcal/mol)

a) P6/mmm, 25.3 Å³ per formula unit, energy above the lowest 5.7 kcal/mol; a = 3.076 Å, c = 3.087 Å
   Mg (0.000, 0.000, 0.000): 8 Mg at 3.08 Å
b) Fm-3m, 22.9 Å³ per formula unit, energy above the lowest 0.4 kcal/mol; a = 4.507 Å
   Mg (0.000, 0.000, 0.000): 12 Mg at 3.19 Å
c) Im-3m, 22.6 Å³ per formula unit, energy above the lowest 0.7 kcal/mol; a = 3.564 Å
   Mg (0.000, 0.000, 0.000): 8 Mg at 3.09 Å
d) I4/mmm, 22.6 Å³ per formula unit, energy above the lowest 0.7 kcal/mol; a = 3.608 Å, c = 3.477 Å
   Mg (0.000, 0.000, 0.000): 10 Mg at 3.09–3.48 Å
e) P6_3/mmc, 22.8 Å³ per formula unit, energy above the lowest 0.1 kcal/mol; a = 3.181 Å, c = 10.392 Å
   Mg (0.000, 0.000, 0.000): 12 Mg at 3.18 Å
   Mg (0.333, 0.667, 0.250): 12 Mg at 3.18 Å
f) R-3m, 22.8 Å³ per formula unit, energy above the lowest 0.1 kcal/mol; a = 3.184 Å, c = 23.341 Å
   Mg (0.333, 0.667, 0.667): 12 Mg at 3.18 Å
   Mg (0.333, 0.667, 0.889): 12 Mg at 3.17 Å
g) P6_3/mmc, 22.7 Å³ per formula unit, energy above the lowest 0.0 kcal/mol; a = 3.178 Å, c = 5.190 Å
   Mg (0.333, 0.667, 0.250): 12 Mg at 3.18 Å

## Crystal structures (±0.05 eV/atom)

CaMgH12B6O17
Space group P2/c (No. 13), 74 atoms in the conventional cell
Cell: a = 11.711 Å, b = 6.642 Å, c = 8.175 Å, β = 102.67 °
Ca ×2 at 0.0000 0.5258 0.7500; neighbours 8 O at 2.34–2.62 Å
Mg ×2 at 0.5000 0.0000 0.0000; neighbours 6 O at 2.01–2.20 Å
B ×4 at 0.2682 0.4962 0.6562; neighbours 3 O at 1.36 Å
B ×4 at 0.2759 0.7142 0.9081; neighbours 4 O at 1.44–1.50 Å
B ×4 at 0.1160 0.2381 0.5518; neighbours 4 O at 1.46–1.49 Å
H ×4 at 0.4777 0.3532 0.5995; neighbours 1 O at 0.97 Å
H ×4 at 0.4309 0.7881 0.7395; neighbours 1 O at 0.99 Å
H ×4 at 0.4003 0.3714 0.9488; neighbours 1 O at 0.98 Å
H ×4 at 0.2825 0.0251 0.5286; neighbours 1 O at 0.97 Å
H ×4 at 0.1538 0.0072 0.7238; neighbours 1 O at 0.96 Å
H ×4 at 0.0590 0.8331 0.5100; neighbours 1 O at 0.98 Å
O ×2 at 0.5000 0.8775 0.7500; neighbours 2 H at 0.99 Å, 2 Mg at 2.20 Å
O ×4 at 0.4511 0.2792 0.9036; neighbours 2 H at 0.97 Å, 1 Mg at 2.05 Å
O ×4 at 0.3253 0.4468 0.5323; neighbours 2 B at 1.37–1.50 Å
O ×4 at 0.3096 0.6604 0.7523; neighbours 2 B at 1.37–1.46 Å
O ×4 at 0.3325 0.9093 0.9640; neighbours 1 H at 0.97 Å, 1 B at 1.48 Å, 1 Mg at 2.01 Å
O ×4 at 0.1739 0.3880 0.6793; neighbours 2 B at 1.36–1.49 Å, 1 Ca at 2.42 Å
O ×4 at 0.1458 0.0314 0.6056; neighbours 1 H at 0.96 Å, 1 B at 1.46 Å
O ×4 at 0.1516 0.7306 0.8937; neighbours 2 B at 1.44–1.46 Å, 1 Ca at 2.34 Å
O ×4 at 0.9905 0.2841 0.5277; neighbours 1 H at 0.98 Å, 1 B at 1.47 Å, 2 Ca at 2.41–2.62 Å
Volume 310.2 Å³ per formula unit, formation energy -2.066 eV/atom

MgLuAg2
Space group Fm-3m (No. 225), 16 atoms in the conventional cell
Cell: a = 6.834 Å
Lu ×4 at 0.0000 0.0000 0.0000; neighbours 8 Ag at 2.96 Å, 6 Mg at 3.42 Å
Mg ×4 at 0.0000 0.0000 0.5000; neighbours 8 Ag at 2.96 Å, 6 Lu at 3.42 Å
Ag ×8 at 0.2500 0.2500 0.7500; neighbours 4 Mg at 2.96 Å, 4 Lu at 2.96 Å, 6 Ag at 3.42 Å
Volume 79.8 Å³ per formula unit, formation energy -0.245 eV/atom
Same arrangement of atoms: Zr2RuCu, Tm2PdPt, MgPt2Ga, MgSm2Ru